Relaxed crystal structure (computed, ±0.7 kcal/mol per atom)

ZnC4N2Cl4
Space group P1 (No. 1), 44 atoms in the conventional cell
Cell: a = 5.595 Å, b = 10.140 Å, c = 17.037 Å, α = 94.86 °, β = 95.56 °, γ = 105.17 °
Zn ×1; neighbours 3 C at 2.03–2.06 Å, 1 Cl at 2.51 Å
Zn ×1; neighbours 4 C at 2.05–2.07 Å
Zn ×1; neighbours 4 C at 2.06 Å
Zn ×1; neighbours 4 C at 2.06–2.08 Å
C ×1; neighbours 1 N at 1.42 Å, 2 Cl at 1.78 Å, 1 Zn at 2.06 Å
C ×1; neighbours 1 N at 1.42 Å, 2 Cl at 1.78 Å, 1 Zn at 2.07 Å
C ×1; neighbours 1 N at 1.41 Å, 2 Cl at 1.78 Å, 1 Zn at 2.03 Å
C ×1; neighbours 1 N at 1.41 Å, 2 Cl at 1.78 Å, 1 Zn at 2.05 Å
C ×1; neighbours 1 N at 1.16 Å, 1 Zn at 2.06 Å
C ×1; neighbours 1 N at 1.16 Å, 1 Zn at 2.06 Å
C ×1; neighbours 1 N at 1.16 Å, 1 Zn at 2.04 Å
C ×1; neighbours 1 N at 1.16 Å, 1 Zn at 2.07 Å
C ×1; neighbours 1 N at 1.42 Å, 2 Cl at 1.78 Å, 1 Zn at 2.06 Å
C ×1; neighbours 1 N at 1.39 Å, 2 Cl at 1.79–1.86 Å, 1 Zn at 2.06 Å
C ×1; neighbours 1 N at 1.42 Å, 2 Cl at 1.78 Å, 1 Zn at 2.07 Å
C ×1; neighbours 1 N at 1.42 Å, 2 Cl at 1.79 Å, 1 Zn at 2.07 Å
C ×1; neighbours 1 N at 1.18 Å
C ×1; neighbours 1 N at 1.16 Å, 1 Zn at 2.06 Å
C ×1; neighbours 1 N at 1.16 Å, 1 Zn at 2.07 Å
C ×1; neighbours 1 N at 1.16 Å, 1 Zn at 2.08 Å
N ×1; neighbours 2 C at 1.16–1.42 Å
N ×1; neighbours 2 C at 1.16–1.42 Å
N ×1; neighbours 2 C at 1.16–1.41 Å
N ×1; neighbours 2 C at 1.16–1.41 Å
N ×1; neighbours 2 C at 1.16–1.42 Å
N ×1; neighbours 2 C at 1.18–1.39 Å
N ×1; neighbours 2 C at 1.16–1.42 Å
N ×1; neighbours 2 C at 1.16–1.42 Å
Cl ×1; neighbours 1 C at 1.79 Å
Cl ×1; neighbours 1 C at 1.79 Å
Cl ×1; neighbours 1 C at 1.79 Å
Cl ×1; neighbours 1 C at 1.78 Å
Cl ×1; neighbours 1 C at 1.79 Å
Cl ×1; neighbours 1 C at 1.79 Å
Cl ×1; neighbours 1 C at 1.86 Å, 1 Zn at 2.51 Å
Cl ×1; neighbours 1 C at 1.79 Å
Cl ×1; neighbours 1 C at 1.79 Å
Cl ×1; neighbours 1 C at 1.78 Å
Cl ×1; neighbours 1 C at 1.79 Å
Cl ×1; neighbours 1 C at 1.78 Å
Cl ×1; neighbours 1 C at 1.78 Å
Cl ×1; neighbours 1 C at 1.78 Å
Cl ×1; neighbours 1 C at 1.78 Å
Cl ×1; neighbours 1 C at 1.79 Å
Volume 230.6 Å³ per formula unit, formation energy 70 kcal/mol

Relaxed crystal structure (±0.03 eV/atom)

ZrC8N2Cl6
Space group P1 (No. 1), 17 atoms in the conventional cell
Cell: a = 6.438 Å, b = 6.610 Å, c = 9.105 Å, α = 92.53 °, β = 101.19 °, γ = 94.60 °
Zr ×1 at 0.1171 0.0750 0.0558; neighbours 4 Cl at 2.34–2.37 Å
C ×1 at 0.2898 0.7592 0.1266; neighbours 1 C at 1.37 Å, 1 N at 1.60 Å
C ×1 at 0.4821 0.7150 0.0959; neighbours 2 C at 1.37–1.42 Å, 1 Cl at 1.66 Å
C ×1 at 0.4702 0.8289 0.3771; neighbours 2 C at 1.30–1.42 Å, 1 N at 1.49 Å
C ×1 at 0.5236 0.7171 0.2555; neighbours 1 N at 1.40 Å, 2 C at 1.42 Å
C ×1 at 0.3516 0.0377 0.5939; neighbours 3 C at 1.44–1.71 Å, 1 N at 1.50 Å
C ×1 at 0.4294 0.2497 0.6202; neighbours 2 C at 1.44 Å, 1 N at 1.52 Å, 1 Cl at 1.68 Å
C ×1 at 0.6004 0.1393 0.5828; neighbours 3 C at 1.45–1.71 Å, 1 N at 1.50 Å
C ×1 at 0.4782 0.9669 0.4852; neighbours 3 C at 1.30–1.48 Å
N ×1 at 0.3229 0.6637 0.2871; neighbours 3 C at 1.40–1.60 Å
N ×1 at 0.5282 0.0965 0.7261; neighbours 3 C at 1.50–1.52 Å
Cl ×1 at 0.9528 0.3658 0.9717; neighbours 1 Zr at 2.35 Å
Cl ×1 at 0.6201 0.7582 0.9630; neighbours 1 C at 1.66 Å
Cl ×1 at 0.0462 0.8829 0.8231; neighbours 1 Zr at 2.37 Å
Cl ×1 at 0.9713 0.0273 0.2724; neighbours 1 Zr at 2.37 Å
Cl ×1 at 0.4653 0.2284 0.1212; neighbours 1 Zr at 2.34 Å
Cl ×1 at 0.3459 0.4813 0.6400; neighbours 1 C at 1.68 Å
Volume 378.2 Å³ per formula unit, formation energy 0.408 eV/atom